## Relaxed crystal structures (calculated, machine-learned potential, ±0.03 eV per atom)

Na2Y4Sc4SiS11O48
Space group P1 (No. 1), 210 atoms in the conventional cell
Cell: a = 8.833 Å, b = 15.088 Å, c = 22.982 Å, α = 90.20 °, β = 90.01 °, γ = 90.18 °
Na: neighbours 5 to 7 O at 2.15–3.04 Å
Y: neighbours 6 to 7 O at 2.05–2.48 Å
Sc: neighbours 6 O at 1.90–2.18 Å
Si: neighbours 4 O at 1.60–1.65 Å
S: neighbours 4 O at 1.44–1.49 Å
O: neighbours 0 to 1 S at 1.44–1.49 Å, 0 to 1 Sc at 1.90–2.18 Å, 0 to 2 Y at 2.05–2.48 Å, 0 to 1 Na at 2.15–3.04 Å, 0 to 1 Si at 1.60–1.65 Å
Volume 1020.9 Å³ per formula unit, formation energy -172.55 eV per formula unit

Na2YScSiS2O12
Space group P1 (No. 1), 114 atoms in the conventional cell
Cell: a = 8.915 Å, b = 8.961 Å, c = 22.688 Å, α = 90.39 °, β = 90.08 °, γ = 119.75 °
Na: neighbours 5 to 9 O at 2.27–3.03 Å
Y: neighbours 6 to 7 O at 2.06–2.71 Å
Sc: neighbours 6 O at 1.93–2.27 Å
Si: neighbours 4 O at 1.61–1.65 Å
S: neighbours 4 O at 1.45–1.49 Å
O: neighbours 0 to 1 S at 1.45–1.49 Å, 0 to 1 Sc at 1.93–2.27 Å, 0 to 3 Na at 2.27–3.03 Å, 0 to 1 Si at 1.61–1.65 Å, 0 to 2 Y at 2.06–2.71 Å
Volume 262.2 Å³ per formula unit, formation energy -50.23 eV per formula unit

Na10Y4Sc4Si5S7O48
Space group P1 (No. 1), 234 atoms in the conventional cell
Cell: a = 9.056 Å, b = 15.348 Å, c = 22.532 Å, α = 90.23 °, β = 90.06 °, γ = 90.09 °
Na: neighbours 5 to 9 O at 2.18–3.03 Å
Y: neighbours 6 to 7 O at 2.06–3.19 Å
Sc: neighbours 6 O at 1.92–2.41 Å
Si: neighbours 4 O at 1.59–1.69 Å
S: neighbours 4 O at 1.45–1.50 Å
O: neighbours 0 to 1 S at 1.45–1.50 Å, 0 to 2 Y at 2.06–3.19 Å, 0 to 3 Na at 2.18–3.03 Å, 0 to 1 Sc at 1.92–2.41 Å, 0 to 1 Si at 1.59–1.69 Å
Volume 1044.0 Å³ per formula unit, formation energy -210.35 eV per formula unit

Na2Y2Sc2SiS5O24
Space group P1 (No. 1), 108 atoms in the conventional cell
Cell: a = 8.717 Å, b = 8.731 Å, c = 23.197 Å, α = 89.04 °, β = 89.50 °, γ = 61.07 °
Na: neighbours 4 to 6 O at 2.16–3.00 Å
Y: neighbours 6 to 7 O at 2.02–2.64 Å
Sc: neighbours 6 O at 1.85–2.38 Å
Si: neighbours 4 O at 1.60–1.65 Å
S: neighbours 4 O at 1.44–1.51 Å
O: neighbours 0 to 1 Si at 1.60–1.65 Å, 0 to 2 Y at 2.02–2.64 Å, 0 to 1 Na at 2.16–3.00 Å, 0 to 1 S at 1.44–1.51 Å, 0 to 1 Sc at 1.85–2.38 Å
Volume 515.0 Å³ per formula unit, formation energy -91.05 eV per formula unit

## Crystal structures of Na3YScP3O12 (±7 meV/atom)

1) P1, 260.0 Å³ per formula unit, energy above the lowest 0 meV/atom
   Na: 5 to 8 O at 2.30–3.04 Å
   Y: 6 to 7 O at 2.14–2.60 Å
   Sc: 6 O at 1.99–2.22 Å
   P: 4 O at 1.52–1.56 Å
   O: 1 P at 1.52–1.56 Å, 0 to 1 Y at 2.14–2.60 Å, 0 to 3 Na at 2.30–3.04 Å, 0 to 1 Sc at 1.99–2.22 Å

2) P1, 261.9 Å³ per formula unit, energy above the lowest 0 meV/atom
   Na: 6 to 8 O at 2.31–3.04 Å
   Y: 6 O at 2.11–2.31 Å
   Sc: 6 O at 1.99–2.17 Å
   P: 4 O at 1.51–1.55 Å
   O: 1 P at 1.51–1.55 Å, 0 to 1 Y at 2.11–2.31 Å, 0 to 3 Na at 2.31–3.04 Å, 0 to 1 Sc at 1.99–2.17 Å